## Crystal structures (calculated, ±3 kJ/mol per atom)

CoPtO2
Space group R-3m (No. 166), 12 atoms in the conventional cell
Cell: a = 2.807 Å, c = 17.764 Å
Co ×3 at 0.3333 0.6667 0.1667
Pt ×3 at 0.6667 0.3333 0.3333
O ×6 at 0.6667 0.3333 0.2212
Volume 40.4 Å³ per formula unit, formation energy -395 kJ/mol

CoSm2PtO6
Space group P2_1/c (No. 14), 20 atoms in the conventional cell
Cell: a = 5.354 Å, b = 5.788 Å, c = 9.319 Å, β = 125.02 °
Sm ×4 at 0.2278 0.4256 0.2497
Co ×2 at 0.5000 0.0000 0.5000
Pt ×2 at 0.0000 0.0000 0.0000
O ×4 at 0.3617 0.0404 0.2496
O ×4 at 0.8753 0.7000 0.0558
O ×4 at 0.7440 0.1889 0.0537
Volume 118.2 Å³ per formula unit, formation energy -2325 kJ/mol

CoTb2PtO6
Space group P2_1/c (No. 14), 20 atoms in the conventional cell
Cell: a = 5.297 Å, b = 5.759 Å, c = 9.242 Å, β = 124.97 °
Tb ×4 at 0.2263 0.0773 0.2504
Co ×2 at 0.0000 0.5000 0.0000
Pt ×2 at 0.5000 0.5000 0.5000
O ×4 at 0.3722 0.4530 0.2508
O ×4 at 0.2630 0.8026 0.4407
O ×4 at 0.1293 0.3129 0.4423
Volume 115.5 Å³ per formula unit, formation energy -2353 kJ/mol

Rb2Co2O3
Space group P2_1/c (No. 14), 28 atoms in the conventional cell
Cell: a = 5.898 Å, b = 7.813 Å, c = 12.030 Å, β = 100.84 °
Rb ×4 at 0.7572 0.0364 0.8924
Rb ×4 at 0.7516 0.8828 0.5662
Co ×4 at 0.7709 0.6209 0.7885
Co ×4 at 0.7392 0.3004 0.6517
O ×4 at 0.7541 0.5374 0.6444
O ×4 at 0.5207 0.1471 0.6678
O ×4 at 0.9986 0.7920 0.3972
Volume 136.1 Å³ per formula unit, formation energy -882 kJ/mol

Rb2CoO3
Space group Cmcm (No. 63), 24 atoms in the conventional cell
Cell: a = 10.132 Å, b = 7.261 Å, c = 5.322 Å
Rb ×8 at 0.6611 0.3445 0.2500
Co ×4 at 0.5000 0.0747 0.7500
O ×8 at 0.8802 0.5000 0.5000
O ×4 at 0.5000 0.3211 0.7500
Volume 97.9 Å³ per formula unit, formation energy -800 kJ/mol

Rb6Co2O7
Space group P-3 (No. 147), 30 atoms in the conventional cell
Cell: a = 9.418 Å, c = 9.956 Å
Rb ×6 at 0.3318 0.9687 0.8758
Rb ×6 at 0.3480 0.9570 0.3731
Co ×2 at 0.3333 0.6667 0.6846
Co ×2 at 0.3333 0.6667 0.0643
O ×6 at 0.1645 0.4775 0.1196
O ×6 at 0.1712 0.4716 0.6292
O ×2 at 0.3333 0.6667 0.8739
Volume 382.4 Å³ per formula unit, formation energy -1966 kJ/mol